## Crystal structures of U2N3 (calculated, ±0.8 kcal/mol)

a) Ia-3, 76.2 Å³ per formula unit, energy above the lowest 0.6 kcal/mol; a = 10.682 Å
   U (0.500, 0.500, 0.000): 6 N at 2.28 Å
   U (0.750, 0.226, 0.000): 6 N at 2.26–2.33 Å
   N (0.103, 0.134, 0.630): 4 U at 2.26–2.33 Å

b) P-3m1, 68.1 Å³ per formula unit, energy above the lowest 0.0 kcal/mol; a = 3.692 Å, c = 5.766 Å
   U (0.333, 0.667, 0.244): 7 N at 2.23–2.55 Å
   N (0.000, 0.000, 0.000): 6 U at 2.55 Å
   N (0.333, 0.667, 0.644): 4 U at 2.23–2.31 Å